Crystal structures (computed, machine-learned potential, ±1.2 kcal/mol per atom)

### KNdSn2O6
Space group Cm (No. 8), 20 atoms in the conventional cell
Cell: a = 7.972 Å, b = 7.927 Å, c = 5.682 Å, β = 134.34 °
K ×2 at 0.5037 0.0000 0.0037
Nd ×2 at 0.0197 0.0000 0.0004
Sn ×4 at 0.0019 0.7496 0.4999
O ×4 at 0.7712 0.1936 0.5425
O ×2 at 0.5126 0.5000 0.4110
O ×2 at 0.9446 0.5000 0.5006
O ×4 at 0.7367 0.2826 0.9995
Volume 128.4 Å³ per formula unit, formation energy -559 kcal/mol

### Li9Nd2P5S20
Space group C2/c (No. 15), 144 atoms in the conventional cell
Cell: a = 14.781 Å, b = 9.736 Å, c = 20.867 Å, β = 95.55 °
Li ×8 at 0.4525 0.9769 0.8860
Li ×8 at 0.2836 0.9124 0.9766
Li ×4 at 0.7500 0.2500 0.5000
Li ×8 at 0.4572 0.6935 0.6669
Li ×8 at 0.5369 0.3458 0.5538
Nd ×8 at 0.7354 0.0244 0.7993
P ×8 at 0.3759 0.6351 0.9403
P ×8 at 0.7489 0.1795 0.6458
P ×4 at 0.5000 0.0044 0.7500
S ×8 at 0.6545 0.1282 0.5711
S ×8 at 0.7463 0.1986 0.9123
S ×8 at 0.8771 0.0022 0.0149
S ×8 at 0.6829 0.2570 0.7190
S ×8 at 0.8290 0.0241 0.6819
S ×8 at 0.4530 0.8009 0.9700
S ×8 at 0.9209 0.0343 0.8627
S ×8 at 0.5964 0.8762 0.7179
S ×8 at 0.6719 0.8275 0.8904
S ×8 at 0.5552 0.1164 0.8260
Volume 747.2 Å³ per formula unit, formation energy -960 kcal/mol

### Tm12Fe3In2
Space group I4/mmm (No. 139), 34 atoms in the conventional cell
Cell: a = 9.541 Å, c = 9.265 Å
Tm ×16 at 0.2393 0.0000 0.1929
Tm ×8 at 0.3060 0.3060 0.0000
In ×4 at 0.5000 0.0000 0.0000
Fe ×4 at 0.0000 0.0000 0.3810
Fe ×2 at 0.5000 0.5000 0.5000
Volume 421.7 Å³ per formula unit, formation energy -74 kcal/mol